Relaxed crystal structures (computed, ±0.05 eV/atom)

LaTe3
Space group Cmcm (No. 63), 16 atoms in the conventional cell
Cell: a = 4.376 Å, b = 26.156 Å, c = 4.376 Å
La ×4 at 0.5000 0.8324 0.2500; neighbours 9 Te at 3.25–3.39 Å, 4 La at 4.38 Å
Te ×4 at 0.0000 0.9315 0.2500; neighbours 4 Te at 3.09 Å, 2 La at 3.39 Å
Te ×4 at 0.5000 0.0694 0.2500; neighbours 4 Te at 3.09 Å, 2 La at 3.37 Å
Te ×4 at 0.0000 0.2050 0.2500; neighbours 5 La at 3.25–3.33 Å
Volume 125.2 Å³ per formula unit, formation energy -1.232 eV/atom

---

MgDyAu2
Space group Fm-3m (No. 225), 16 atoms in the conventional cell
Cell: a = 6.841 Å
Dy ×4 at 0.0000 0.5000 0.0000; neighbours 8 Au at 2.96 Å, 6 Mg at 3.42 Å
Mg ×4 at 0.0000 0.0000 0.0000; neighbours 8 Au at 2.96 Å, 6 Dy at 3.42 Å
Au ×8 at 0.7500 0.2500 0.7500; neighbours 4 Mg at 2.96 Å, 4 Dy at 2.96 Å
Volume 80.1 Å³ per formula unit, formation energy -0.726 eV/atom
Same arrangement of atoms: LiAgZn2, Li2AgSn

---

W7O6F30
Space group R-3 (No. 148), 129 atoms in the conventional cell
Cell: a = 8.654 Å, c = 27.304 Å
W ×3 at 0.3333 0.6667 0.6667; neighbours 6 O at 1.90 Å
W ×18 at 0.3284 0.9939 0.5840; neighbours 5 F at 1.83 Å, 1 O at 1.88 Å
O ×18 at 0.5288 0.3976 0.3734; neighbours 2 W at 1.88–1.90 Å
F ×18 at 0.4481 0.5363 0.4510; neighbours 1 W at 1.83 Å
F ×18 at 0.5689 0.8074 0.3769; neighbours 1 W at 1.83 Å
F ×18 at 0.2304 0.7983 0.5434; neighbours 1 W at 1.84 Å
F ×18 at 0.2369 0.0979 0.5439; neighbours 1 W at 1.83 Å
F ×18 at 0.1205 0.9004 0.6197; neighbours 1 W at 1.84 Å
Volume 590.3 Å³ per formula unit, formation energy -2.548 eV/atom

---

RbW3O9
Space group P6/mmm (No. 191), 13 atoms in the conventional cell
Cell: a = 7.366 Å, c = 3.799 Å
Rb ×1 at 0.0000 0.0000 0.5000; neighbours 18 O at 3.29–3.68 Å
W ×3 at 0.5000 0.5000 0.0000; neighbours 6 O at 1.90 Å
O ×3 at 0.0000 0.5000 0.5000; neighbours 2 W at 1.90 Å, 2 Rb at 3.68 Å
O ×6 at 0.5788 0.7894 0.0000; neighbours 2 W at 1.91 Å, 2 Rb at 3.29 Å
Volume 178.5 Å³ per formula unit, formation energy -2.270 eV/atom

---

Ba3Sr5Co3Cu5O24
Space group P1 (No. 1), 40 atoms in the conventional cell
Cell: a = 7.745 Å, b = 7.756 Å, c = 7.758 Å, α = 90.02 °, β = 90.04 °, γ = 90.09 °
Ba ×1 at 0.2462 0.7521 0.2478; neighbours 12 O at 2.71–2.84 Å
Ba ×1 at 0.7549 0.7513 0.2475; neighbours 12 O at 2.76–2.85 Å
Ba ×1 at 0.7551 0.2480 0.2490; neighbours 12 O at 2.70–2.84 Å
Sr ×1 at 0.2406 0.7529 0.7533; neighbours 12 O at 2.61–2.81 Å
Sr ×1 at 0.7592 0.7513 0.7533; neighbours 12 O at 2.61–2.87 Å
Sr ×1 at 0.2401 0.2453 0.7536; neighbours 12 O at 2.60–2.82 Å
Sr ×1 at 0.7615 0.2453 0.7538; neighbours 12 O at 2.62–2.84 Å
Sr ×1 at 0.2420 0.2458 0.2494; neighbours 12 O at 2.61–2.84 Å
Co ×1 at 0.5003 0.9836 0.5058; neighbours 6 O at 1.78–2.10 Å
Co ×1 at 0.4975 0.4954 0.0117; neighbours 6 O at 1.77–2.03 Å
Co ×1 at 0.4987 0.4816 0.5244; neighbours 6 O at 1.76–2.21 Å
Cu ×1 at 0.0009 1.0000 0.9989; neighbours 6 O at 1.93–1.97 Å
Cu ×1 at 0.4999 0.9981 0.9993; neighbours 6 O at 1.91–2.09 Å
Cu ×1 at 0.0010 0.0002 0.5014; neighbours 6 O at 1.93–2.00 Å
Cu ×1 at 0.0005 0.4991 0.9986; neighbours 6 O at 1.93–2.03 Å
Cu ×1 at 0.0012 0.4997 0.5011; neighbours 6 O at 1.92–2.09 Å
O ×1 at 0.0006 0.7485 0.9885; neighbours 2 Cu at 1.94–1.95 Å, 2 Sr at 2.61 Å, 2 Ba at 2.77 Å
O ×1 at 0.4993 0.7404 0.9839; neighbours 1 Co at 1.91 Å, 1 Cu at 2.00 Å, 2 Sr at 2.69 Å, 2 Ba at 2.84 Å
O ×1 at 0.0005 0.7495 0.5120; neighbours 2 Cu at 1.94 Å, 2 Sr at 2.64 Å, 2 Ba at 2.80 Å
O ×1 at 0.4985 0.7542 0.5088; neighbours 2 Co at 1.78–2.12 Å, 2 Sr at 2.75 Å, 2 Ba at 2.81–2.84 Å
O ×1 at 0.0052 0.2507 0.9930; neighbours 2 Cu at 1.93–1.94 Å, 3 Sr at 2.60–2.70 Å, 1 Ba at 2.78 Å
O ×1 at 0.4977 0.2589 0.9882; neighbours 1 Co at 1.84 Å, 1 Cu at 2.02 Å, 3 Sr at 2.70–2.84 Å, 1 Ba at 2.84 Å
O ×1 at 0.0052 0.2521 0.5083; neighbours 2 Cu at 1.92–1.95 Å, 3 Sr at 2.63–2.72 Å, 1 Ba at 2.79 Å
O ×1 at 0.4966 0.2546 0.5011; neighbours 2 Co at 1.77–2.10 Å, 3 Sr at 2.78–2.84 Å, 1 Ba at 2.80 Å
O ×1 at 0.0018 0.0009 0.7499; neighbours 2 Cu at 1.93 Å, 4 Sr at 2.64–2.70 Å
O ×1 at 0.4962 0.0107 0.7369; neighbours 1 Co at 1.81 Å, 1 Cu at 2.04 Å, 4 Sr at 2.70–2.87 Å
O ×1 at 0.0053 0.0053 0.2508; neighbours 2 Cu at 1.95 Å, 1 Sr at 2.61 Å, 3 Ba at 2.70–2.76 Å
O ×1 at 0.4958 0.0071 0.2680; neighbours 1 Co at 1.85 Å, 1 Cu at 2.09 Å, 1 Sr at 2.71 Å, 3 Ba at 2.74–2.83 Å
O ×1 at 0.9996 0.4981 0.7482; neighbours 2 Cu at 1.92–1.94 Å, 4 Sr at 2.69–2.72 Å
O ×1 at 0.4989 0.5012 0.7501; neighbours 2 Co at 1.76–2.03 Å, 4 Sr at 2.80–2.84 Å
O ×1 at 0.0072 0.4938 0.2498; neighbours 2 Cu at 1.95 Å, 1 Sr at 2.65 Å, 3 Ba at 2.72–2.80 Å
O ×1 at 0.4955 0.4966 0.2400; neighbours 2 Co at 1.77–2.21 Å, 1 Sr at 2.76 Å, 3 Ba at 2.77–2.82 Å
O ×1 at 0.2539 0.0061 0.9936; neighbours 2 Cu at 1.91–1.96 Å, 3 Sr at 2.63–2.72 Å, 1 Ba at 2.79 Å
O ×1 at 0.7466 0.0007 0.9870; neighbours 2 Cu at 1.91–1.97 Å, 2 Sr at 2.62–2.65 Å, 2 Ba at 2.80 Å
O ×1 at 0.2566 0.0096 0.5056; neighbours 1 Co at 1.90 Å, 1 Cu at 1.98 Å, 3 Sr at 2.66–2.77 Å, 1 Ba at 2.83 Å
O ×1 at 0.7425 0.0045 0.5105; neighbours 1 Co at 1.88 Å, 1 Cu at 2.00 Å, 2 Sr at 2.66–2.72 Å, 2 Ba at 2.77–2.83 Å
O ×1 at 0.2600 0.4987 0.9865; neighbours 1 Co at 1.85 Å, 1 Cu at 2.01 Å, 3 Sr at 2.67–2.83 Å, 1 Ba at 2.83 Å
O ×1 at 0.7383 0.4997 0.9871; neighbours 1 Co at 1.87 Å, 1 Cu at 2.03 Å, 2 Sr at 2.67 Å, 2 Ba at 2.81 Å
O ×1 at 0.2675 0.5037 0.5005; neighbours 1 Co at 1.81 Å, 1 Cu at 2.06 Å, 1 Ba at 2.75 Å, 3 Sr at 2.76–2.81 Å
O ×1 at 0.7312 0.5050 0.5026; neighbours 1 Co at 1.82 Å, 1 Cu at 2.09 Å, 2 Sr at 2.73–2.81 Å, 2 Ba at 2.76–2.81 Å
Volume 466.0 Å³ per formula unit, formation energy -1.620 eV/atom

---

Cs3BAsP
Space group Cc (No. 9), 24 atoms in the conventional cell
Cell: a = 9.830 Å, b = 9.638 Å, c = 9.857 Å, β = 110.21 °
Cs ×4 at 0.7984 0.9489 0.0160; neighbours 2 B at 3.35–3.56 Å, 3 As at 3.58–3.81 Å, 11 Cs at 3.77–5.88 Å, 3 P at 3.79–4.21 Å
Cs ×4 at 0.2053 0.9476 0.4808; neighbours 2 B at 3.35–3.53 Å, 3 P at 3.56–3.81 Å, 11 Cs at 3.76–5.88 Å, 3 As at 3.84–4.14 Å
Cs ×4 at 0.5018 0.8441 0.2463; neighbours 1 B at 3.56 Å, 3 P at 3.68–4.05 Å, 3 As at 3.74–3.99 Å, 12 Cs at 3.76–5.92 Å
B ×4 at 0.4954 0.2133 0.2528; neighbours 1 P at 1.76 Å, 1 As at 1.88 Å, 5 Cs at 3.35–3.56 Å
As ×4 at 0.6203 0.2150 0.1449; neighbours 1 B at 1.88 Å, 9 Cs at 3.58–4.14 Å
P ×4 at 0.3773 0.2173 0.3529; neighbours 1 B at 1.76 Å, 9 Cs at 3.56–4.21 Å
Volume 219.1 Å³ per formula unit, formation energy -0.531 eV/atom